Crystal structures (computed, from a machine-learned potential, ±0.7 kcal/mol per atom)

### Li9Co5Mn2O16
Space group C2/m (No. 12), 64 atoms in the conventional cell
Cell: a = 11.345 Å, b = 5.616 Å, c = 9.701 Å, β = 124.53 °
Li ×8 at 0.7597 0.7327 0.2631; neighbours 6 O at 1.99–2.18 Å
Li ×4 at 0.2500 0.5000 0.9966; neighbours 6 O at 1.95–2.11 Å
Li ×4 at 0.7519 0.5000 0.4990; neighbours 6 O at 2.01–2.11 Å
Li ×2 at 0.5000 0.0000 0.5000; neighbours 6 O at 2.01–2.03 Å
Mn ×2 at 0.5000 0.5000 0.5000; neighbours 6 O at 1.90–1.92 Å
Mn ×2 at 0.5000 0.0000 0.0000; neighbours 6 O at 1.90 Å
Co ×8 at 0.4999 0.7514 0.2518; neighbours 6 O at 1.89–1.95 Å
Co ×2 at 0.5000 0.5000 0.0000; neighbours 6 O at 1.90–1.92 Å
O ×4 at 0.3893 0.5000 0.2603; neighbours 1 Mn at 1.92 Å, 2 Co at 1.92 Å, 3 Li at 2.11 Å
O ×8 at 0.3901 0.7517 0.0083; neighbours 1 Mn at 1.90 Å, 2 Co at 1.92–1.95 Å, 3 Li at 2.08–2.18 Å
O ×4 at 0.3849 0.0000 0.2465; neighbours 2 Co at 1.89 Å, 4 Li at 1.95–2.03 Å
O ×4 at 0.3911 0.0000 0.7623; neighbours 1 Mn at 1.90 Å, 2 Co at 1.92 Å, 3 Li at 2.11–2.18 Å
O ×4 at 0.3912 0.5000 0.7624; neighbours 3 Co at 1.90–1.93 Å, 3 Li at 2.05–2.10 Å
O ×8 at 0.3863 0.2635 0.5112; neighbours 1 Co at 1.90 Å, 1 Mn at 1.90 Å, 4 Li at 1.99–2.08 Å
Volume 254.6 Å³ per formula unit, formation energy -1405 kcal/mol

---

### Ba6Re2N6O
Space group R-3 (No. 148), 45 atoms in the conventional cell
Cell: a = 8.114 Å, c = 17.294 Å
Ba ×18 at 0.5710 0.9851 0.2484; neighbours 1 O at 2.72 Å, 5 N at 2.89–3.03 Å
Re ×6 at 0.3333 0.6667 0.4165; neighbours 3 N at 1.81 Å
N ×18 at 0.5540 0.8919 0.4154; neighbours 1 Re at 1.81 Å, 5 Ba at 2.89–3.03 Å
O ×3 at 0.3333 0.6667 0.1667; neighbours 6 Ba at 2.72 Å
Volume 328.7 Å³ per formula unit, formation energy -348 kcal/mol

---

### LiCoSiO4
Space group R-3 (No. 148), 126 atoms in the conventional cell
Cell: a = 13.510 Å, c = 9.260 Å
Li ×18 at 0.5253 0.6476 0.4195; neighbours 4 O at 1.89–2.04 Å
Co ×18 at 0.5271 0.6469 0.0786; neighbours 4 O at 1.75–1.89 Å
Si ×18 at 0.7902 0.8086 0.0765; neighbours 4 O at 1.60–1.66 Å
O ×18 at 0.7953 0.8901 0.9406; neighbours 2 Si at 1.65 Å, 1 Li at 2.04 Å
O ×18 at 0.6812 0.6827 0.0650; neighbours 1 Si at 1.60 Å, 1 Co at 1.89 Å, 1 Li at 1.91 Å
O ×18 at 0.4627 0.5922 0.8944; neighbours 1 Si at 1.61 Å, 1 Co at 1.89 Å, 1 Li at 1.94 Å
O ×18 at 0.4593 0.5796 0.2400; neighbours 2 Co at 1.75–1.86 Å, 1 Li at 1.89 Å
Volume 81.3 Å³ per formula unit, formation energy -364 kcal/mol
Same arrangement of atoms: LiAlGeO4, LiAlVO4, LiGaGeO4, LiFeSiO4

---

### Zn3In2S6
Space group P3m1 (No. 156), 11 atoms in the conventional cell
Cell: a = 3.869 Å, c = 18.028 Å
Zn ×1 at 0.6667 0.3333 0.8020; neighbours 4 S at 2.34–2.44 Å
Zn ×1 at 0.0000 0.0000 0.6332; neighbours 4 S at 2.31–2.45 Å
Zn ×1 at 0.6667 0.3333 0.2208; neighbours 4 S at 2.26–2.39 Å
In ×1 at 0.3333 0.6667 0.4258; neighbours 6 S at 2.58–2.66 Å
In ×1 at 0.0000 0.0000 0.0355; neighbours 4 S at 2.43–2.50 Å
S ×1 at 0.0000 0.0000 0.8407; neighbours 3 Zn at 2.34 Å
S ×1 at 0.6667 0.3333 0.6665; neighbours 4 Zn at 2.31–2.44 Å
S ×1 at 0.0000 0.0000 0.1740; neighbours 3 Zn at 2.39 Å, 1 In at 2.50 Å
S ×1 at 0.6667 0.3333 0.3459; neighbours 1 Zn at 2.26 Å, 3 In at 2.66 Å
S ×1 at 0.6667 0.3333 0.9830; neighbours 3 In at 2.43 Å
S ×1 at 0.0000 0.0000 0.4971; neighbours 1 Zn at 2.45 Å, 3 In at 2.58 Å
Volume 233.7 Å³ per formula unit, formation energy -213 kcal/mol